Polymorphs of Bi5IO7 (calculated, ±7 meV/atom)

A) Ibca, 246.9 Å³ per formula unit, relative energy 0 meV/atom
   Bi: 4 to 6 O at 2.10–2.77 Å, 1 to 2 I at 3.68–3.75 Å
   I: 6 Bi at 3.68–3.75 Å
   O: 3 to 4 Bi at 2.10–2.77 Å
B) P-1, 241.3 Å³ per formula unit, relative energy 11 meV/atom
   Bi: 4 to 8 O at 2.05–2.89 Å, 0 to 4 I at 3.73–3.84 Å
   I: 9 Bi at 3.73–3.84 Å
   O: 3 to 4 Bi at 2.05–2.89 Å


Polymorphs of Bi8V2O17 (±4 kcal/mol)

a) P1, 435.8 Å³ per formula unit, energy above the lowest 66.3 kcal/mol; a = 3.644 Å, b = 4.127 Å, c = 31.989 Å, α = 86.8 °, β = 87.0 °, γ = 65.2 °
   V: 5 O at 1.63–2.02 Å
   Bi: 5 to 7 O at 2.11–2.89 Å
   O: 1 to 4 Bi at 2.11–2.89 Å, 0 to 2 V at 1.63–2.02 Å
b) P1, 443.3 Å³ per formula unit, energy above the lowest 11.4 kcal/mol; a = 4.255 Å, b = 4.884 Å, c = 23.713 Å, α = 94.2 °, β = 91.1 °, γ = 115.4 °
   V: 5 O at 1.63–2.59 Å
   Bi: 3 to 6 O at 2.09–2.88 Å
   O: 1 to 4 Bi at 2.09–2.88 Å, 0 to 2 V at 1.63–2.59 Å
c) P1, 478.0 Å³ per formula unit, energy above the lowest 0.0 kcal/mol; a = 6.218 Å, b = 6.297 Å, c = 12.764 Å, α = 101.6 °, β = 101.8 °, γ = 91.6 °
   V: 4 to 5 O at 1.66–2.04 Å
   Bi: 4 to 6 O at 2.05–2.91 Å
   O: 1 to 4 Bi at 2.05–2.91 Å, 0 to 1 V at 1.66–2.04 Å


Polymorphs of Bi9Si6O26 (±6 kcal/mol)

a) P1, 566.5 Å³ per formula unit, relative energy 0.0 kcal/mol; a = 9.613 Å, b = 9.618 Å, c = 14.140 Å, α = 89.7 °, β = 90.0 °, γ = 60.1 °
   Si: 4 O at 1.61–1.65 Å
   Bi: 6 to 9 O at 2.11–2.92 Å
   O: 0 to 1 Si at 1.61–1.65 Å, 2 to 3 Bi at 2.11–2.92 Å
b) P1, 574.4 Å³ per formula unit, relative energy 10.2 kcal/mol; a = 7.227 Å, b = 9.537 Å, c = 9.564 Å, α = 60.6 °, β = 89.7 °, γ = 89.6 °
   Si: 4 O at 1.59–1.65 Å
   Bi: 5 to 7 O at 2.08–2.91 Å
   O: 0 to 1 Si at 1.59–1.65 Å, 1 to 3 Bi at 2.08–2.91 Å